# Crystal structures (computed, ±0.05 eV/atom)

LiCu3La8O16
Space group P-1 (No. 2), 28 atoms in the conventional cell
Cell: a = 7.062 Å, b = 7.482 Å, c = 8.358 Å, α = 63.42 °, β = 69.22 °, γ = 74.67 °
Li ×1 at 0.5000 0.5000 0.5000; neighbours 6 O at 1.86–2.35 Å
La ×2 at 0.7754 0.5879 0.6788; neighbours 9 O at 2.39–2.71 Å
La ×2 at 0.2247 0.9038 0.3210; neighbours 9 O at 2.34–2.74 Å
La ×2 at 0.7751 0.3441 0.1829; neighbours 9 O at 2.35–2.76 Å
La ×2 at 0.7753 0.8346 0.1845; neighbours 9 O at 2.35–2.77 Å
Cu ×1 at 0.5000 0.0000 0.5000; neighbours 6 O at 1.82–2.40 Å
Cu ×2 at 0.4997 0.2507 0.9988; neighbours 6 O at 1.87–2.39 Å
O ×2 at 0.4971 0.8769 0.7478; neighbours 2 Cu at 1.85–1.90 Å, 4 La at 2.61–2.63 Å
O ×2 at 0.1332 0.0520 0.5890; neighbours 5 La at 2.34–2.76 Å, 1 Cu at 2.40 Å
O ×2 at 0.4977 0.3760 0.7494; neighbours 1 Li at 1.86 Å, 1 Cu at 1.87 Å, 4 La at 2.56–2.59 Å
O ×2 at 0.4967 0.7575 0.5010; neighbours 1 Cu at 1.82 Å, 1 Li at 1.92 Å, 4 La at 2.57–2.60 Å
O ×2 at 0.1409 0.5421 0.5883; neighbours 1 Li at 2.35 Å, 5 La at 2.39–2.69 Å
O ×2 at 0.1346 0.2970 0.0941; neighbours 5 La at 2.35–2.74 Å, 1 Cu at 2.39 Å
O ×2 at 0.1347 0.7919 0.0932; neighbours 5 La at 2.35–2.77 Å, 1 Cu at 2.39 Å
O ×1 at 0.5000 0.0000 0.0000; neighbours 2 Cu at 1.87 Å, 4 La at 2.61 Å
O ×1 at 0.5000 0.5000 0.0000; neighbours 2 Cu at 1.87 Å, 4 La at 2.61 Å
Volume 366.3 Å³ per formula unit, formation energy -2.976 eV/atom

Y2ReO5
Space group P4/n (No. 85), 32 atoms in the conventional cell, origin choice 2
Cell: a = 8.452 Å, c = 5.595 Å
Y ×8 at 0.1089 0.6012 0.2498; neighbours 8 O at 2.23–2.60 Å
Re ×2 at 0.7500 0.7500 0.5448; neighbours 4 O at 1.91 Å, 1 Re at 2.23 Å
Re ×2 at 0.7500 0.7500 0.1464; neighbours 4 O at 1.91 Å, 1 Re at 2.23 Å
O ×8 at 0.6565 0.5475 0.6033; neighbours 1 Re at 1.91 Å, 3 Y at 2.39–2.49 Å
O ×8 at 0.8458 0.5479 0.0981; neighbours 1 Re at 1.91 Å, 3 Y at 2.35–2.60 Å
O ×2 at 0.2500 0.7500 0.5000; neighbours 4 Y at 2.23 Å
O ×2 at 0.2500 0.7500 0.0000; neighbours 4 Y at 2.23 Å
Volume 99.9 Å³ per formula unit, formation energy -3.097 eV/atom
Same arrangement of atoms: Gd2ReO5, Eu2ReO5, Sm2ReO5, Gd2AsO5

MgSi
Space group P1 (No. 1), 24 atoms in the conventional cell
Cell: a = 5.992 Å, b = 6.266 Å, c = 12.972 Å, α = 99.40 °, β = 90.76 °, γ = 104.39 °
Mg ×1 at 0.2942 0.1107 0.0335; neighbours 5 Si at 2.65–2.98 Å, 4 Mg at 3.09–3.47 Å
Mg ×1 at 0.1525 0.1989 0.3283; neighbours 5 Si at 2.76–2.84 Å, 6 Mg at 3.11–3.49 Å
Mg ×1 at 0.9815 0.7326 0.6652; neighbours 5 Si at 2.70–3.09 Å, 4 Mg at 3.15–3.49 Å
Mg ×1 at 0.3245 0.6193 0.0097; neighbours 6 Si at 2.69–3.08 Å, 6 Mg at 2.86–3.52 Å
Mg ×1 at 0.1158 0.6968 0.3650; neighbours 5 Si at 2.73–2.82 Å, 4 Mg at 3.14–3.29 Å
Mg ×1 at 0.4935 0.1383 0.6787; neighbours 4 Si at 2.63–2.73 Å, 5 Mg at 3.05–3.48 Å
Mg ×1 at 0.8383 0.8136 0.1692; neighbours 5 Si at 2.76–2.87 Å, 5 Mg at 3.11–3.52 Å
Mg ×1 at 0.7142 0.8994 0.4628; neighbours 5 Si at 2.62–2.92 Å, 6 Mg at 3.08–3.49 Å
Mg ×1 at 0.0001 0.2601 0.8360; neighbours 5 Si at 2.71–3.14 Å, 3 Mg at 3.16–3.48 Å
Mg ×1 at 0.8807 0.3185 0.1345; neighbours 5 Si at 2.73–2.85 Å, 5 Mg at 3.14–3.44 Å
Mg ×1 at 0.6475 0.3764 0.4951; neighbours 6 Si at 2.67–3.00 Å, 5 Mg at 3.05–3.48 Å
Mg ×1 at 0.5075 0.7304 0.8172; neighbours 4 Si at 2.58–2.83 Å, 3 Mg at 2.86–3.48 Å
Si ×1 at 0.8046 0.9559 0.9774; neighbours 2 Si at 2.45–2.51 Å, 5 Mg at 2.68–2.91 Å
Si ×1 at 0.6652 0.1181 0.3013; neighbours 2 Si at 2.39–2.42 Å, 5 Mg at 2.73–2.84 Å
Si ×1 at 0.5258 0.7100 0.6176; neighbours 1 Si at 2.37 Å, 5 Mg at 2.58–2.76 Å
Si ×1 at 0.8012 0.5538 0.9728; neighbours 3 Si at 2.38–2.51 Å, 5 Mg at 2.76–3.08 Å
Si ×1 at 0.6646 0.5045 0.3009; neighbours 2 Si at 2.36–2.42 Å, 5 Mg at 2.73–2.92 Å
Si ×1 at 0.9352 0.2401 0.6270; neighbours 2 Si at 2.39 Å, 5 Mg at 2.68–2.99 Å
Si ×1 at 0.3326 0.5066 0.2011; neighbours 2 Si at 2.36–2.43 Å, 5 Mg at 2.69–2.98 Å
Si ×1 at 0.1919 0.4662 0.5249; neighbours 3 Si at 2.37–2.49 Å, 4 Mg at 2.78–2.94 Å
Si ×1 at 0.4706 0.3082 0.8763; neighbours 1 Si at 2.38 Å, 5 Mg at 2.63–2.83 Å
Si ×1 at 0.3291 0.8936 0.1991; neighbours 2 Si at 2.39–2.43 Å, 5 Mg at 2.75–2.87 Å
Si ×1 at 0.1887 0.0670 0.5204; neighbours 2 Si at 2.40–2.49 Å, 6 Mg at 2.64–3.09 Å
Si ×1 at 0.0701 0.7810 0.8737; neighbours 2 Si at 2.41–2.45 Å, 5 Mg at 2.70–3.14 Å
Volume 38.7 Å³ per formula unit, formation energy 0.033 eV/atom

BaSrCeSnO6
Space group P222 (No. 16), 40 atoms in the conventional cell
Cell: a = 8.398 Å, b = 8.432 Å, c = 8.438 Å
Ba ×1 at 0.5000 0.0000 0.5000; neighbours 12 O at 2.89–3.11 Å
Ba ×1 at 0.0000 0.5000 0.0000; neighbours 12 O at 2.89–3.06 Å
Ba ×1 at 0.5000 0.5000 0.5000; neighbours 12 O at 2.74–3.39 Å
Ba ×1 at 0.0000 0.0000 0.5000; neighbours 12 O at 2.72–3.22 Å
Sr ×1 at 0.0000 0.0000 0.0000; neighbours 8 O at 2.63–2.87 Å
Sr ×1 at 0.0000 0.5000 0.5000; neighbours 12 O at 2.56–3.35 Å
Sr ×1 at 0.5000 0.5000 0.0000; neighbours 12 O at 2.61–3.33 Å
Sr ×1 at 0.5000 0.0000 0.0000; neighbours 12 O at 2.58–3.24 Å
Ce ×4 at 0.2492 0.7500 0.2477; neighbours 6 O at 2.19–2.23 Å
Sn ×4 at 0.7509 0.2502 0.7527; neighbours 6 O at 2.05–2.07 Å
O ×4 at 0.7822 0.0086 0.7388; neighbours 1 Sn at 2.06 Å, 1 Ce at 2.20 Å, 2 Ba at 2.72–3.11 Å, 2 Sr at 2.87–3.24 Å
O ×4 at 0.7222 0.2622 0.5098; neighbours 1 Sn at 2.07 Å, 1 Ce at 2.23 Å, 3 Ba at 2.74–3.22 Å, 1 Sr at 3.08 Å
O ×4 at 0.5095 0.2162 0.7844; neighbours 1 Sn at 2.07 Å, 1 Ce at 2.22 Å, 2 Sr at 2.58–3.01 Å, 2 Ba at 3.02–3.39 Å
O ×4 at 0.7139 0.4906 0.7763; neighbours 1 Sn at 2.06 Å, 1 Ce at 2.22 Å, 2 Sr at 2.61–3.35 Å, 2 Ba at 2.94–3.06 Å
O ×4 at 0.7889 0.2299 0.9918; neighbours 1 Sn at 2.05 Å, 1 Ce at 2.19 Å, 3 Sr at 2.63–3.33 Å, 1 Ba at 2.89 Å
O ×4 at 0.9909 0.2892 0.7182; neighbours 1 Sn at 2.06 Å, 1 Ce at 2.21 Å, 1 Sr at 2.56 Å, 2 Ba at 2.97–3.06 Å
Volume 149.4 Å³ per formula unit, formation energy -3.056 eV/atom